Crystal structures (calculated, machine-learned potential, ±1.2 kcal/mol per atom)

### CeCu2Si
Space group Cmcm (No. 63), 16 atoms in the conventional cell
Cell: a = 3.998 Å, b = 17.479 Å, c = 4.074 Å
Ce ×4 at 0.0000 0.8890 0.7500; neighbours 5 Si at 3.07–3.74 Å, 10 Cu at 3.12–3.29 Å, 6 Ce at 4.00–4.38 Å
Cu ×4 at 0.0000 0.5383 0.7500; neighbours 1 Si at 2.39 Å, 2 Cu at 2.44 Å, 6 Ce at 3.12–3.29 Å
Cu ×4 at 0.5000 0.7504 0.7500; neighbours 4 Si at 2.39–2.42 Å, 4 Cu at 2.85 Å, 4 Ce at 3.14–3.18 Å
Si ×4 at 0.0000 0.6751 0.7500; neighbours 5 Cu at 2.39–2.42 Å, 5 Ce at 3.07–3.74 Å
Volume 71.2 Å³ per formula unit, formation energy -42 kcal/mol

### Ag2TeO3
Space group P2_1/c (No. 14), 24 atoms in the conventional cell
Cell: a = 4.892 Å, b = 10.521 Å, c = 6.960 Å, β = 91.73 °
Ag ×4 at 0.7516 0.9196 0.6262; neighbours 6 O at 2.44–2.64 Å
Ag ×4 at 0.2487 0.7486 0.3886; neighbours 5 O at 2.35–2.65 Å
Te ×4 at 0.2493 0.4075 0.3577; neighbours 3 O at 1.87 Å
O ×4 at 0.8659 0.3964 0.3700; neighbours 1 Te at 1.88 Å, 3 Ag at 2.35–2.62 Å
O ×4 at 0.7432 0.0394 0.3228; neighbours 1 Te at 1.87 Å, 4 Ag at 2.46–2.65 Å
O ×4 at 0.2817 0.2730 0.1810; neighbours 1 Te at 1.88 Å, 4 Ag at 2.38–2.64 Å
Volume 89.5 Å³ per formula unit, formation energy -97 kcal/mol

### NbV2O7
Space group R3 (No. 146), 120 atoms in the conventional cell
Cell: a = 12.309 Å, c = 15.150 Å
Nb ×3 at 0.3333 0.6667 0.6660; neighbours 6 O at 1.92–2.02 Å
Nb ×9 at 0.0026 0.5025 0.9994; neighbours 6 O at 1.89–2.03 Å
V ×9 at 0.9899 0.7460 0.1275; neighbours 4 O at 1.75–1.78 Å
V ×9 at 0.9110 0.3221 0.2053; neighbours 4 O at 1.69–1.75 Å
V ×3 at 0.3333 0.6667 0.0518; neighbours 4 O at 1.69–1.77 Å
V ×3 at 0.3333 0.6667 0.2848; neighbours 4 O at 1.70–1.76 Å
O ×9 at 0.1678 0.3338 0.8368; neighbours 2 V at 1.75–1.78 Å
O ×9 at 0.0117 0.6424 0.0575; neighbours 1 V at 1.78 Å, 1 Nb at 1.89 Å
O ×9 at 0.8060 0.3571 0.2502; neighbours 1 V at 1.70 Å, 1 Nb at 2.02 Å
O ×9 at 0.9810 0.4169 0.1174; neighbours 1 V at 1.69 Å, 1 Nb at 2.02 Å
O ×9 at 0.0203 0.8797 0.0674; neighbours 1 V at 1.75 Å, 1 Nb at 1.92 Å
O ×9 at 0.1873 0.5661 0.0146; neighbours 1 V at 1.69 Å, 1 Nb at 2.01 Å
O ×9 at 0.0208 0.3434 0.2817; neighbours 1 V at 1.70 Å, 1 Nb at 2.03 Å
O ×9 at 0.0935 0.7889 0.2185; neighbours 1 V at 1.77 Å, 1 Nb at 1.89 Å
O ×3 at 0.3333 0.6667 0.1689; neighbours 2 V at 1.76–1.77 Å
O ×9 at 0.2478 0.7308 0.3218; neighbours 1 V at 1.70 Å, 1 Nb at 2.00 Å
Volume 165.7 Å³ per formula unit, formation energy -569 kcal/mol

### MgCoSiO5
Space group C2/c (No. 15), 32 atoms in the conventional cell
Cell: a = 6.179 Å, b = 8.199 Å, c = 6.618 Å, β = 114.43 °
Mg ×4 at 0.5000 0.3380 0.7500; neighbours 7 O at 2.07–2.52 Å
Co ×4 at 0.5000 0.0000 0.0000; neighbours 6 O at 1.80–1.90 Å
Si ×4 at 0.5000 0.6847 0.7500; neighbours 4 O at 1.62 Å
O ×8 at 0.6269 0.7940 0.6258; neighbours 1 Si at 1.62 Å, 1 Co at 1.90 Å, 2 Mg at 2.13–2.52 Å
O ×8 at 0.8177 0.9427 0.0736; neighbours 1 Si at 1.62 Å, 1 Co at 1.88 Å, 1 Mg at 2.19 Å
O ×4 at 0.5000 0.9149 0.2500; neighbours 2 Co at 1.80 Å, 1 Mg at 2.07 Å
Volume 76.3 Å³ per formula unit, formation energy -418 kcal/mol

### Si7Ge
Space group P-43m (No. 215), 8 atoms in the conventional cell
Cell: a = 5.443 Å
Si ×4 at 0.2525 0.2525 0.2525; neighbours 3 Si at 2.35 Å, 1 Ge at 2.38 Å
Si ×3 at 0.0000 0.5000 0.5000; neighbours 4 Si at 2.35 Å
Ge ×1 at 0.0000 0.0000 0.0000; neighbours 4 Si at 2.38 Å
Volume 161.3 Å³ per formula unit, formation energy 1 kcal/mol
Same arrangement of atoms: BC7

### CuGaTe2
Space group I4_1/amd (No. 141), 16 atoms in the conventional cell, origin choice 2
Cell: a = 5.621 Å, c = 11.202 Å
Ga ×4 at 0.0000 0.2500 0.8750; neighbours 6 Te at 2.81–2.84 Å
Cu ×4 at 0.0000 0.2500 0.3750; neighbours 6 Te at 2.76–2.81 Å
Te ×8 at 0.5000 0.2500 0.8782; neighbours 3 Cu at 2.76–2.81 Å, 3 Ga at 2.81–2.84 Å
Volume 88.5 Å³ per formula unit, formation energy -16 kcal/mol
Same arrangement of atoms: ZrUN2, U2AsSe, NaPrS2, LiDySe2

### Nd6F17
Space group P3_2 (No. 145), 69 atoms in the conventional cell
Cell: a = 6.977 Å, c = 21.386 Å
Nd ×3 at 0.3216 0.3213 0.2498; neighbours 11 F at 2.34–3.17 Å
Nd ×3 at 0.3439 0.3318 0.5833; neighbours 10 F at 2.33–2.96 Å
Nd ×3 at 0.3275 0.3134 0.9155; neighbours 11 F at 2.34–3.16 Å
Nd ×3 at 0.6569 0.6607 0.0854; neighbours 10 F at 2.34–3.02 Å
Nd ×3 at 0.9817 0.3287 0.0842; neighbours 10 F at 2.32–3.12 Å
Nd ×3 at 0.9882 0.3225 0.7507; neighbours 10 F at 2.33–2.70 Å
F ×3 at 0.3192 0.6653 0.0680; neighbours 3 Nd at 2.38–2.40 Å
F ×3 at 0.3997 0.3480 0.0244; neighbours 4 Nd at 2.37–3.12 Å
F ×3 at 0.4025 0.3577 0.3587; neighbours 4 Nd at 2.38–3.02 Å
F ×3 at 0.6480 0.6192 0.1969; neighbours 4 Nd at 2.40–2.90 Å
F ×3 at 0.6650 0.6316 0.5281; neighbours 4 Nd at 2.38–2.84 Å
F ×3 at 0.6510 0.6099 0.8629; neighbours 4 Nd at 2.41–2.87 Å
F ×3 at 0.6613 0.3359 0.1091; neighbours 3 Nd at 2.32 Å
F ×3 at 0.3394 0.6757 0.5849; neighbours 3 Nd at 2.38–2.41 Å
F ×3 at 0.6599 0.3361 0.2709; neighbours 3 Nd at 2.33–2.36 Å
F ×3 at 0.6567 0.9642 0.1393; neighbours 4 Nd at 2.38–2.70 Å
F ×3 at 0.6773 0.9772 0.4686; neighbours 4 Nd at 2.43–2.69 Å
F ×3 at 0.6637 0.9565 0.8051; neighbours 4 Nd at 2.40–2.69 Å
F ×3 at 0.7145 0.7565 0.3102; neighbours 4 Nd at 2.35–3.17 Å
F ×3 at 0.7111 0.7339 0.6409; neighbours 4 Nd at 2.40–2.96 Å
F ×3 at 0.7286 0.7355 0.9766; neighbours 4 Nd at 2.38–3.16 Å
F ×3 at 0.9928 0.9991 0.0715; neighbours 3 Nd at 2.35–2.37 Å
F ×3 at 0.9925 0.0010 0.2215; neighbours 3 Nd at 2.34–2.38 Å
Volume 300.5 Å³ per formula unit, formation energy -2280 kcal/mol

### MgPm2Se4
Space group P2_1/c (No. 14), 28 atoms in the conventional cell
Cell: a = 7.396 Å, b = 8.856 Å, c = 12.168 Å, β = 111.21 °
Pm ×4 at 0.9765 0.9879 0.3095; neighbours 7 Se at 2.91–3.28 Å
Pm ×4 at 0.2637 0.8713 0.0437; neighbours 7 Se at 2.89–3.45 Å
Mg ×4 at 0.6083 0.7836 0.4109; neighbours 4 Se at 2.48–2.60 Å
Se ×4 at 0.8762 0.8595 0.8617; neighbours 1 Mg at 2.60 Å, 4 Pm at 2.92–3.28 Å
Se ×4 at 0.2556 0.7696 0.2775; neighbours 1 Mg at 2.53 Å, 4 Pm at 2.95–3.45 Å
Se ×4 at 0.7374 0.0440 0.4538; neighbours 1 Mg at 2.48 Å, 3 Pm at 2.90–2.95 Å
Se ×4 at 0.6780 0.8688 0.0992; neighbours 1 Mg at 2.55 Å, 3 Pm at 2.89–3.01 Å
Volume 185.7 Å³ per formula unit, formation energy -311 kcal/mol